M3Al (Fm-3m), M = Ti, Mn, Ni and Cu (calculated, ±0.05 eV per atom)

| compound | a (Å) | volume per formula unit (Å³) | shortest distance from M (Å) | energy of formation (eV per formula unit) |
| --- | --- | --- | --- | --- |
| Ti3Al | 6.442 | 66.8 | 2.79 | -0.55 |
| Mn3Al | 5.840 | 49.8 | 2.53 | -0.45 |
| Ni3Al | 5.635 | 44.7 | 2.44 | -1.53 |
| Cu3Al | 5.809 | 49.0 | 2.52 | -0.71 |

* * *

Cu3AN3 (Pm-3m), A = Al, Ga and In (±1.2 kcal/mol per atom)

| compound | a (Å) | volume per formula unit (Å³) | A–N distance (Å) | energy of formation (kcal/mol) |
| --- | --- | --- | --- | --- |
| Cu3AlN3 | 4.041 | 66.0 | 2.02 | 9 |
| Cu3GaN3 | 4.104 | 69.1 | 2.05 | 71 |
| Cu3InN3 | 4.295 | 79.2 | 2.15 | 115 |

* * *

Cu3TF12 (I4/mmm), T = P, As and Sb (±3 kJ/mol per atom)

- Cu3PF12: a 7.535 Å, c 7.539 Å, T–F distance 1.58 Å, energy of formation -3151 kJ/mol
- Cu3AsF12: a 7.635 Å, c 7.640 Å, T–F distance 1.68 Å, energy of formation -2825 kJ/mol
- Cu3SbF12: a 7.843 Å, c 7.565 Å, T–F distance 1.84 Å, energy of formation -2851 kJ/mol

* * *

Cu3GTe2Se2 (Cmm2), G = V, Nb and Ta (±0.03 eV/atom)

compound     a (Å)  b (Å)  c (Å)  G–Se distance (Å)  energy of formation (eV/atom)
Cu3VTe2Se2   7.953  8.188  5.687  2.36               -0.434
Cu3NbTe2Se2  8.069  8.250  5.747  2.45               -0.486
Cu3TaTe2Se2  8.083  8.275  5.750  2.44               -0.483

* * *

Cu9Q2Ti12O36 (P-3), Q = Nd, Eu, Er and Lu

compound,a (Å),c (Å),volume per formula unit (Å³),Q–O distance (Å),formation energy (eV/atom)
Cu9Nd2Ti12O36,10.411,6.396,600.3,2.56,-2.611
Cu9Eu2Ti12O36,10.398,6.386,597.9,2.54,-2.574
Cu9Er2Ti12O36,10.379,6.370,594.2,2.52,-2.608
Cu9Lu2Ti12O36,10.371,6.364,592.9,2.51,-2.597

* * *

CuMO2 (P6_3/mmc), M = Sc, V, Cr and Fe (±0.03 eV per atom)

compound  a (Å)  c (Å)   M–O distance (Å)  formation energy from the elements (eV per formula unit)
CuScO2    3.211  11.377  2.11              -10.91
CuVO2     3.006  11.440  2.01              -7.44
CuCrO2    2.968  11.366  1.98              -7.06
CuFeO2    3.016  11.410  2.02              -5.25